# Crystal structure (calculated, ±0.05 eV per atom)

### CoAl2N3
Space group Cmc2_1 (No. 36), 24 atoms in the conventional cell
Cell: a = 9.437 Å, b = 5.426 Å, c = 4.977 Å
Al ×8 at 0.6686 0.6648 0.9914; neighbours 4 N at 1.87–1.90 Å
Co ×4 at 0.0000 0.6634 0.9886; neighbours 4 N at 1.92–1.97 Å
N ×8 at 0.6715 0.6622 0.3698; neighbours 3 Al at 1.87 Å, 1 Co at 1.97 Å
N ×4 at 0.5000 0.1759 0.3771; neighbours 2 Al at 1.90 Å, 2 Co at 1.92 Å
Volume 63.7 Å³ per formula unit, formation energy -4.78 eV per formula unit